# Relaxed crystal structures (calculated, machine-learned potential, ±1.2 kcal/mol per atom)

### Nb9PO25
Space group P4/n (No. 85), 70 atoms in the conventional cell, origin choice 2
Cell: a = 15.549 Å, c = 3.831 Å
Nb ×8 at 0.5318 0.8606 0.7523; neighbours 6 O at 1.82–2.23 Å
Nb ×8 at 0.0820 0.8636 0.7403; neighbours 6 O at 1.76–2.26 Å
Nb ×2 at 0.2500 0.2500 0.3028; neighbours 6 O at 1.77–2.06 Å
P ×2 at 0.7500 0.2500 0.0000; neighbours 4 O at 1.53 Å
O ×8 at 0.0328 0.7615 0.7451; neighbours 2 Nb at 1.76–2.15 Å
O ×8 at 0.6330 0.8015 0.7475; neighbours 2 Nb at 1.82–2.00 Å
O ×8 at 0.3175 0.7970 0.2206; neighbours 1 P at 1.53 Å, 1 Nb at 2.02 Å
O ×8 at 0.4978 0.8616 0.2508; neighbours 3 Nb at 1.98–2.26 Å
O ×8 at 0.0953 0.8950 0.2526; neighbours 3 Nb at 1.94–2.23 Å
O ×8 at 0.9707 0.9261 0.7576; neighbours 2 Nb at 1.83–1.99 Å
O ×2 at 0.2500 0.2500 0.7645; neighbours 2 Nb at 1.77–2.06 Å
Volume 463.1 Å³ per formula unit, formation energy -2272 kcal/mol
Same arrangement of atoms: Nb9AsO25

### Nd2AlGe6
Space group C2/m (No. 12), 36 atoms in the conventional cell
Cell: a = 8.269 Å, b = 8.615 Å, c = 10.613 Å, β = 101.52 °
Nd ×8 at 0.5862 0.2522 0.8376; neighbours 10 Ge at 3.07–3.37 Å, 2 Al at 3.30–3.33 Å, 6 Nd at 3.94–4.34 Å
Al ×4 at 0.8012 0.0000 0.6981; neighbours 5 Ge at 2.50–2.62 Å, 4 Nd at 3.30–3.33 Å
Ge ×4 at 0.1472 0.0000 0.0613; neighbours 1 Al at 2.50 Å, 2 Ge at 2.52–2.58 Å, 6 Nd at 3.13–3.20 Å
Ge ×4 at 0.3619 0.0000 0.9148; neighbours 2 Ge at 2.58–2.61 Å, 6 Nd at 3.07–3.37 Å
Ge ×8 at 0.2799 0.7868 0.6150; neighbours 3 Ge at 2.47–2.53 Å, 1 Al at 2.62 Å, 2 Nd at 3.12 Å
Ge ×4 at 0.0700 0.0000 0.6148; neighbours 3 Ge at 2.48–2.53 Å, 1 Al at 2.55 Å, 2 Nd at 3.17 Å
Ge ×4 at 0.4897 0.0000 0.6153; neighbours 3 Ge at 2.49–2.53 Å, 1 Al at 2.55 Å, 2 Nd at 3.19 Å
Volume 185.2 Å³ per formula unit, formation energy -110 kcal/mol